Mixtures of solids and their lowest-energy products at 0 K (calculated)

6 HBr + 2 Sc -> 3 H2 + 2 ScBr3   -1087 ± 70 kJ/mol
WF6 + ScF3: no products of lower energy found
YbBr3 + PaBr5: no products of lower energy found
7 Cs2O + 21 ReO2 -> 9 Re + Cs3ReO5 + 11 CsReO4   -2330 ± 80 kJ/mol

---

Tm2S3 + In: no products of lower energy found

SnSe2 + 4 Pd -> 2 PdSe + Pd2Sn
Formation energies (eV): SnSe2 -1.299; Pd 0.000; PdSe -0.776; Pd2Sn -1.958.
ΔE = 2×(-0.776) + 1×(-1.958) − 1×(-1.299) − 4×(0.000) ≈ -2.21 ± 0.3 eV

MnO + SrO: no products of lower energy found

Ga2O3 + 2 Er -> 2 Ga + Er2O3
Formation energies (eV): Ga2O3 -11.39; Er 0.00; Ga 0.00; Er2O3 -19.69.
ΔE = 2×(0.00) + 1×(-19.69) − 1×(-11.39) − 2×(0.00) = -8.30 ± 0.14 eV

---

YBr3 + PrBr3: no products of lower energy found
YbBr3 + IrBr3: no products of lower energy found
BaF2 + U: no products of lower energy found
6 CuS + 2 Tl2S = TlCu3S2 + 3 TlCuS2   -14 ± 9 kcal/mol
MgF2 + PuF4: no products of lower energy found
2 VCl5 + Os = OsCl4 + 2 VCl3   -53 ± 6 kcal/mol
3 GeSe2 + 5 Ru = Ru2Ge3 + 3 RuSe2   -93 ± 12 kcal/mol
TlBr3 + AsBr3: no products of lower energy found
2 HfF4 + 5 NaF = Na5Hf2F13   -41 ± 3 kcal/mol
2 BiCl3 + 3 Ba = 2 Bi + 3 BaCl2   -435 ± 5 kcal/mol

---

RuF3 + Sm -> Ru + SmF3
Formation energies (kcal/mol): RuF3 -152; Sm 0; Ru 0; SmF3 -405.
ΔE = 1×(0) + 1×(-405) − 1×(-152) − 1×(0) = -253 ± 2 kcal/mol

5 CoF3 + 3 V -> 2 Co + 3 CoF2 + 3 VF3
Formation energies (kcal/mol): CoF3 -188.2; V 0.0; Co 0.0; CoF2 -160.9; VF3 -292.1.
ΔE = 2×(0.0) + 3×(-160.9) + 3×(-292.1) − 5×(-188.2) − 3×(0.0) ≈ -418 ± 10 kcal/mol

PdCl2 + NbCl5: no products of lower energy found

SiBr4 + TlBr3: no products of lower energy found